Relaxed crystal structures (computed, from a machine-learned potential, ±3 kJ/mol per atom)

### BiO2
Space group P1 (No. 1), 12 atoms in the conventional cell
Cell: a = 5.504 Å, b = 6.151 Å, c = 6.486 Å, α = 89.92 °, β = 89.86 °, γ = 70.01 °
Bi ×1 at 0.9117 0.6946 0.3748; neighbours 6 O at 2.21–2.61 Å
Bi ×1 at 0.8488 0.2432 0.6273; neighbours 6 O at 2.05–2.18 Å
Bi ×1 at 0.8489 0.2438 0.1229; neighbours 6 O at 2.05–2.18 Å
Bi ×1 at 0.3774 0.8947 0.8745; neighbours 6 O at 2.15–2.69 Å
O ×1 at 0.0751 0.3096 0.3746; neighbours 3 Bi at 2.18–2.23 Å
O ×1 at 0.6667 0.1400 0.3755; neighbours 3 Bi at 2.13–2.61 Å
O ×1 at 0.6191 0.2073 0.8759; neighbours 3 Bi at 2.10–2.69 Å
O ×1 at 0.0973 0.9037 0.1090; neighbours 3 Bi at 2.07–2.56 Å
O ×1 at 0.0990 0.2677 0.8743; neighbours 3 Bi at 2.15–2.28 Å
O ×1 at 0.0970 0.9033 0.6412; neighbours 3 Bi at 2.07–2.57 Å
O ×1 at 0.6791 0.5958 0.6112; neighbours 3 Bi at 2.05–2.64 Å
O ×1 at 0.6798 0.5965 0.1387; neighbours 3 Bi at 2.05–2.64 Å
Volume 51.6 Å³ per formula unit, formation energy -242 kJ/mol

### Cd4MnS5
Space group Cm (No. 8), 40 atoms in the conventional cell
Cell: a = 7.100 Å, b = 20.503 Å, c = 6.657 Å, β = 90.00 °
Mn ×4 at 0.6336 0.7010 0.6227; neighbours 4 S at 2.44 Å
Cd ×4 at 0.9644 0.7012 0.1258; neighbours 4 S at 2.52 Å
Cd ×4 at 0.9682 0.8989 0.1253; neighbours 4 S at 2.51 Å
Cd ×2 at 0.4677 0.0000 0.1243; neighbours 4 S at 2.51 Å
Cd ×4 at 0.1334 0.6024 0.6227; neighbours 4 S at 2.53 Å
Cd ×2 at 0.6326 0.5000 0.6227; neighbours 4 S at 2.53 Å
S ×4 at 0.9598 0.7034 0.5057; neighbours 2 Mn at 2.44 Å, 2 Cd at 2.53 Å
S ×4 at 0.9721 0.8968 0.5048; neighbours 1 Mn at 2.44 Å, 3 Cd at 2.53 Å
S ×2 at 0.9703 0.5000 0.5037; neighbours 4 Cd at 2.53 Å
S ×4 at 0.1331 0.6009 0.0026; neighbours 4 Cd at 2.51–2.53 Å
S ×4 at 0.6337 0.7003 0.9888; neighbours 1 Mn at 2.44 Å, 3 Cd at 2.52 Å
S ×2 at 0.1324 0.0000 0.0025; neighbours 4 Cd at 2.51 Å
Volume 242.3 Å³ per formula unit, formation energy -832 kJ/mol

### LiMg14CeO16
Space group P4/mmm (No. 123), 32 atoms in the conventional cell
Cell: a = 8.565 Å, c = 4.303 Å
Li ×1 at 0.0000 0.0000 0.0000; neighbours 6 O at 2.15–2.19 Å
Ce ×1 at 0.5000 0.5000 0.0000; neighbours 6 O at 2.15–2.29 Å
Mg ×2 at 0.0000 0.5000 0.0000; neighbours 6 O at 1.99–2.15 Å
Mg ×4 at 0.0000 0.2406 0.5000; neighbours 6 O at 2.06–2.22 Å
Mg ×4 at 0.5000 0.2306 0.5000; neighbours 6 O at 1.97–2.31 Å
Mg ×4 at 0.2356 0.2356 0.0000; neighbours 6 O at 2.02–2.26 Å
O ×4 at 0.2553 0.0000 0.0000; neighbours 5 Mg at 2.02–2.16 Å, 1 Li at 2.19 Å
O ×4 at 0.2328 0.5000 0.0000; neighbours 5 Mg at 1.99–2.26 Å, 1 Ce at 2.29 Å
O ×4 at 0.2517 0.2517 0.5000; neighbours 6 Mg at 2.13–2.16 Å
O ×1 at 0.0000 0.0000 0.5000; neighbours 4 Mg at 2.06 Å, 2 Li at 2.15 Å
O ×2 at 0.0000 0.5000 0.5000; neighbours 6 Mg at 1.97–2.22 Å
O ×1 at 0.5000 0.5000 0.5000; neighbours 2 Ce at 2.15 Å, 4 Mg at 2.31 Å
Volume 315.7 Å³ per formula unit, formation energy -9323 kJ/mol
Same arrangement of atoms: Mg14NiSnO16, Mg14CoNiO16, Mg14HfWO16, Mg14CuBiO16


Relaxed crystal structures (±0.05 eV/atom)

### SrCaCu2O4
Space group I4/mmm (No. 139), 16 atoms in the conventional cell
Cell: a = 5.479 Å, c = 6.587 Å
Sr ×2 at 0.5000 0.5000 0.0000; neighbours 8 O at 2.54 Å
Ca ×2 at 0.5000 0.5000 0.5000; neighbours 8 O at 2.54 Å
Cu ×4 at 0.0000 0.5000 0.7500; neighbours 4 O at 1.94 Å
O ×8 at 0.2500 0.2500 0.2500; neighbours 2 Cu at 1.94 Å, 2 Ca at 2.54 Å, 2 Sr at 2.54 Å
Volume 98.9 Å³ per formula unit, formation energy -1.992 eV/atom

---

### Na2CaAl10H6O20
Space group P1 (No. 1), 78 atoms in the conventional cell
Cell: a = 7.020 Å, b = 13.092 Å, c = 13.308 Å, α = 90.16 °, β = 90.10 °, γ = 90.13 °
Na: neighbours 4 O at 2.26–2.50 Å
Ca: neighbours 4 O at 2.25–2.40 Å
Al: neighbours 4 O at 1.68–1.85 Å
H: neighbours 0 to 1 O at 0.96 Å
O: neighbours 2 Al at 1.68–1.85 Å, 0 to 1 Ca at 2.25–2.40 Å, 0 to 2 Na at 2.26–2.50 Å, 0 to 1 H at 0.96 Å
Volume 611.6 Å³ per formula unit, formation energy -2.352 eV/atom